## Crystal structures (computed, ±0.07 eV/atom)

### TmTiGe
Space group P4/nmm (No. 129), 6 atoms in the conventional cell, origin choice 2
Cell: a = 4.006 Å, c = 7.522 Å
Tm ×2 at 0.2500 0.2500 0.3440; neighbours 5 Ge at 2.92–3.05 Å, 4 Ti at 3.27 Å, 8 Tm at 3.68–4.01 Å
Ti ×2 at 0.7500 0.2500 0.0000; neighbours 4 Ge at 2.75 Å, 4 Ti at 2.83 Å, 4 Tm at 3.27 Å
Ge ×2 at 0.7500 0.7500 0.2500; neighbours 4 Ti at 2.75 Å, 5 Tm at 2.92–3.05 Å
Volume 60.3 Å³ per formula unit, formation energy -0.781 eV/atom

---

### Tm2TiGe2
Space group C2/m (No. 12), 10 atoms in the conventional cell
Cell: a = 5.612 Å, b = 4.300 Å, c = 9.105 Å, β = 94.17 °
Tm ×4 at 0.2461 0.0000 0.6512; neighbours 4 Ge at 2.80–3.74 Å, 3 Ti at 3.39–4.15 Å, 10 Tm at 3.50–4.30 Å
Ti ×2 at 0.5000 0.0000 0.0000; neighbours 6 Ge at 2.57–2.68 Å, 6 Tm at 3.39–4.15 Å, 4 Ti at 3.53 Å
Ge ×4 at 0.1404 0.0000 0.1587; neighbours 3 Ti at 2.57–2.68 Å, 4 Tm at 2.80–3.74 Å
Volume 109.6 Å³ per formula unit, formation energy -0.480 eV/atom

---

### U3TiGe5
Space group P6_3/mcm (No. 193), 18 atoms in the conventional cell
Cell: a = 8.490 Å, c = 5.645 Å
U ×6 at 0.0000 0.3867 0.7500; neighbours 9 Ge at 2.90–3.01 Å, 10 U at 3.42–4.56 Å, 2 Ti at 3.57 Å
Ti ×2 at 0.0000 0.0000 0.5000; neighbours 6 Ge at 2.64 Å, 2 Ti at 2.82 Å, 6 U at 3.57 Å
Ge ×6 at 0.0000 0.7375 0.7500; neighbours 2 Ti at 2.64 Å, 5 U at 2.90–3.01 Å
Ge ×4 at 0.6667 0.3333 0.5000; neighbours 2 Ge at 2.82 Å, 6 U at 2.99 Å
Volume 176.2 Å³ per formula unit, formation energy -0.577 eV/atom
Same arrangement of atoms: Ce3ZrSb5, U3VSb5, Pr3TiSb5, Pr3HfSb5

---

### U2Ti3Ge4
Space group P2_1/c (No. 14), 18 atoms in the conventional cell
Cell: a = 7.098 Å, b = 7.083 Å, c = 6.988 Å, β = 109.84 °
U ×4 at 0.1840 0.3336 0.0591; neighbours 7 Ge at 2.85–3.04 Å, 8 Ti at 3.32–3.78 Å, 3 U at 3.40–3.69 Å
Ti ×4 at 0.7497 0.3326 0.2518; neighbours 6 Ge at 2.59–2.72 Å, 4 Ti at 3.11–3.68 Å, 6 U at 3.32–3.78 Å
Ti ×2 at 0.5000 0.0000 0.0000; neighbours 6 Ge at 2.72–2.77 Å, 4 Ti at 3.11 Å, 4 U at 3.35–3.38 Å
Ge ×4 at 0.9115 0.0444 0.1385; neighbours 4 Ti at 2.59–2.77 Å, 1 Ge at 2.72 Å, 4 U at 2.85–3.04 Å
Ge ×4 at 0.4973 0.1340 0.3643; neighbours 5 Ti at 2.60–2.76 Å, 1 Ge at 2.68 Å, 3 U at 2.88–3.02 Å
Volume 165.2 Å³ per formula unit, formation energy -0.686 eV/atom

---

### Ti3V3Ge5
Space group Immm (No. 71), 44 atoms in the conventional cell
Cell: a = 5.231 Å, b = 8.308 Å, c = 15.413 Å
Ti ×4 at 0.0000 0.0000 0.6523; neighbours 7 Ge at 2.67–2.85 Å, 4 Ti at 2.88 Å, 4 V at 3.40 Å
Ti ×8 at 0.2500 0.7500 0.7500; neighbours 6 Ge at 2.56–2.80 Å, 4 Ti at 2.62–2.88 Å, 2 V at 2.90 Å
V ×8 at 0.0000 0.7267 0.9172; neighbours 4 V at 2.55–3.77 Å, 6 Ge at 2.59–2.73 Å, 4 Ti at 2.90–3.40 Å
V ×4 at 0.2543 0.5000 0.5000; neighbours 6 V at 2.57–2.90 Å, 6 Ge at 2.60–2.82 Å
Ge ×4 at 0.0000 0.5000 0.7981; neighbours 6 Ti at 2.56–2.72 Å, 2 V at 2.63 Å
Ge ×4 at 0.2434 0.0000 0.5000; neighbours 2 Ge at 2.55–2.68 Å, 4 V at 2.64 Å, 2 Ti at 2.67 Å
Ge ×4 at 0.0000 0.0000 0.8370; neighbours 4 V at 2.59–2.82 Å, 5 Ti at 2.80–2.85 Å
Ge ×8 at 0.0000 0.6876 0.6035; neighbours 4 V at 2.60–2.73 Å, 3 Ti at 2.66–2.70 Å
Volume 167.5 Å³ per formula unit, formation energy -0.414 eV/atom

---

### YTiGe
Space group P4/nmm (No. 129), 6 atoms in the conventional cell, origin choice 2
Cell: a = 4.048 Å, c = 7.604 Å
Y ×2 at 0.2500 0.2500 0.3441; neighbours 5 Ge at 2.96–3.13 Å, 4 Ti at 3.31 Å, 8 Y at 3.72–4.05 Å
Ti ×2 at 0.7500 0.2500 0.0000; neighbours 4 Ge at 2.75 Å, 4 Ti at 2.86 Å, 4 Y at 3.31 Å
Ge ×2 at 0.7500 0.7500 0.2446; neighbours 4 Ti at 2.75 Å, 5 Y at 2.96–3.13 Å
Volume 62.3 Å³ per formula unit, formation energy -0.786 eV/atom
Same arrangement of atoms: TbTiSi

---

## Crystal structures (±1.2 kcal/mol per atom)

YTiGe
Space group I4/mmm (No. 139), 12 atoms in the conventional cell
Cell: a = 4.045 Å, c = 15.262 Å
Y ×4 at 0.0000 0.0000 0.6737; neighbours 5 Ge at 2.96–3.10 Å, 4 Ti at 3.33 Å, 8 Y at 3.69–4.04 Å
Ti ×4 at 0.0000 0.5000 0.0000; neighbours 4 Ge at 2.76 Å, 4 Ti at 2.86 Å, 4 Y at 3.33 Å
Ge ×4 at 0.5000 0.5000 0.6232; neighbours 4 Ti at 2.76 Å, 5 Y at 2.96–3.10 Å
Volume 62.4 Å³ per formula unit, formation energy -52 kcal/mol

Tl3Ge
Space group Fm-3m (No. 225), 16 atoms in the conventional cell
Cell: a = 7.437 Å
Tl ×8 at 0.2500 0.7500 0.2500; neighbours 4 Ge at 3.22 Å, 4 Tl at 3.22 Å
Tl ×4 at 0.0000 0.0000 0.0000; neighbours 8 Tl at 3.22 Å
Ge ×4 at 0.0000 0.0000 0.5000; neighbours 8 Tl at 3.22 Å
Volume 102.8 Å³ per formula unit, formation energy 18 kcal/mol

Tm3Ge4
Space group Cmcm (No. 63), 28 atoms in the conventional cell
Cell: a = 3.980 Å, b = 10.460 Å, c = 14.024 Å
Tm ×8 at 0.5000 0.3318 0.4030; neighbours 9 Ge at 2.92–3.73 Å, 9 Tm at 3.66–4.45 Å
Tm ×4 at 0.5000 0.0485 0.2500; neighbours 9 Ge at 2.83–3.54 Å, 8 Tm at 3.66–3.98 Å
Ge ×8 at 0.5000 0.3790 0.6084; neighbours 3 Ge at 2.58–2.81 Å, 6 Tm at 2.91–3.03 Å
Ge ×4 at 0.0000 0.2782 0.2500; neighbours 2 Ge at 2.58 Å, 7 Tm at 2.83–3.12 Å
Ge ×4 at 0.0000 0.5000 0.5000; neighbours 4 Ge at 2.81 Å, 8 Tm at 2.98–3.73 Å
Volume 146.0 Å³ per formula unit, formation energy -135 kcal/mol